## Mixtures of solids and their lowest-energy products at 0 K (calculated, from a machine-learned potential)

RbI + Pd: no products of lower energy found
2 XeF2 + SbF3 → Xe + XeSbF7   -3.25 ± 0.2 eV
Ho2Se3 + 2 Ce → Ho + 2 CeSe + HoSe   -1.97 ± 0.3 eV
WCl4 + 4 Hg → W + 2 Hg2Cl2   -0.62 ± 0.18 eV

---

EuS + Ru: no products of lower energy found
SrSe + Bi: no products of lower energy found

---

AsF3 + CF4: no products of lower energy found

8 BaF2 + 24 ZnF2 → Ba2Zn3F10 + 3 Ba2Zn7F18
Formation energies (kcal/mol): BaF2 -290.129; ZnF2 -184.638; Ba2Zn3F10 -1140.580; Ba2Zn7F18 -1883.769.
ΔE = 1×(-1140.580) + 3×(-1883.769) − 8×(-290.129) − 24×(-184.638) ≈ -40 ± 7 kcal/mol

FeCl2 + 2 WCl4 → FeW2Cl10
Formation energies (kcal/mol): FeCl2 -82.5; WCl4 -111.6; FeW2Cl10 -306.1.
ΔE = 1×(-306.1) − 1×(-82.5) − 2×(-111.6) ≈ 0 ± 2 kcal/mol

---

MgBr2 + 2 Rb ⟶ Mg + 2 RbBr   -2.75 ± 0.1 eV
LuBr3 + 3 Rb ⟶ Lu + 3 RbBr   -4.12 ± 0.14 eV

---

FeCl3 + VCl5: no products of lower energy found

XeF6 + 2 Dy ⟶ Xe + 2 DyF3
Formation energies (kcal/mol): XeF6 -80; Dy 0; Xe 0; DyF3 -406.
ΔE = 1×(0) + 2×(-406) − 1×(-80) − 2×(0) = -732 ± 4 kcal/mol

PdS + Al2S3: no products of lower energy found

ScBr3 + NdBr3: no products of lower energy found

---

2 BiBr3 + 3 Sr → 2 Bi + 3 SrBr2   -1609 ± 20 kJ/mol
Li3N + Ac → 3 Li + AcN   -57 ± 40 kJ/mol